## Crystal structures (computed, machine-learned potential, ±0.07 eV per atom)

H9BrO4
Space group P1 (No. 1), 56 atoms in the conventional cell
Cell: a = 7.764 Å, b = 8.474 Å, c = 9.945 Å, α = 97.10 °, β = 95.12 °, γ = 108.27 °
H ×1 at 0.6742 0.7505 0.0170
H ×1 at 0.8248 0.7198 0.1172
H ×1 at 0.3923 0.1632 0.0363
H ×1 at 0.2108 0.1212 0.9339
H ×1 at 0.1919 0.6667 0.8308
H ×1 at 0.0336 0.7603 0.8051
H ×1 at 0.8089 0.2685 0.0902
H ×1 at 0.9893 0.4127 0.0936
H ×1 at 0.6034 0.7764 0.2210
H ×1 at 0.3905 0.7429 0.2419
H ×1 at 0.4203 0.2052 0.8400
H ×1 at 0.6037 0.2912 0.7656
H ×1 at 0.2185 0.5616 0.5451
H ×1 at 0.1727 0.6648 0.4388
H ×1 at 0.7550 0.1980 0.4539
H ×1 at 0.7373 0.0668 0.5505
H ×1 at 0.9602 0.7970 0.3910
H ×1 at 0.9472 0.8946 0.5284
H ×1 at 0.2559 0.3454 0.6523
H ×1 at 0.0596 0.2687 0.5707
H ×1 at 0.6491 0.5955 0.6614
H ×1 at 0.7808 0.6481 0.5535
H ×1 at 0.3300 0.1075 0.3409
H ×1 at 0.2218 0.1963 0.4327
H ×1 at 0.5167 0.3935 0.2977
H ×1 at 0.5004 0.6251 0.3130
H ×1 at 0.5535 0.4938 0.4459
H ×1 at 0.5718 0.8904 0.7118
H ×1 at 0.4050 0.8427 0.5997
H ×1 at 0.4841 0.0956 0.7067
H ×1 at 0.9713 0.5500 0.8082
H ×1 at 0.8422 0.3051 0.6964
H ×1 at 0.8813 0.3110 0.8574
H ×1 at 0.9202 0.9665 0.1200
H ×1 at 0.0007 0.1658 0.1063
H ×1 at 0.1014 0.0879 0.2340
Br ×1 at 0.0910 0.6765 0.2021
Br ×1 at 0.9549 0.9741 0.7784
Br ×1 at 0.4541 0.6265 0.8373
Br ×1 at 0.5911 0.1531 0.2229
O ×1 at 0.7505 0.7925 0.1064
O ×1 at 0.3355 0.1985 0.9596
O ×1 at 0.0653 0.6664 0.8413
O ×1 at 0.9221 0.2970 0.0489
O ×1 at 0.5112 0.7464 0.2847
O ×1 at 0.4775 0.2112 0.7476
O ×1 at 0.2201 0.6743 0.5339
O ×1 at 0.8092 0.1797 0.5399
O ×1 at 0.8744 0.8107 0.4525
O ×1 at 0.1854 0.3349 0.5646
O ×1 at 0.7023 0.5507 0.5875
O ×1 at 0.2085 0.0995 0.3627
O ×1 at 0.4791 0.4747 0.3553
O ×1 at 0.5136 0.9380 0.6447
O ×1 at 0.8426 0.3677 0.7867
O ×1 at 0.0330 0.0674 0.1348
Volume 152.7 Å³ per formula unit, formation energy -14.15 eV per formula unit

---

H3BrO
Space group R3m (No. 160), 15 atoms in the conventional cell
Cell: a = 5.048 Å, c = 8.796 Å
H ×9 at 0.2250 0.7750 0.1090
Br ×3 at 0.3333 0.6667 0.6904
O ×3 at 0.3333 0.6667 0.1469
Volume 64.8 Å³ per formula unit, formation energy -4.24 eV per formula unit

---

H5BrO2
Space group Pc (No. 7), 32 atoms in the conventional cell
Cell: a = 4.106 Å, b = 12.460 Å, c = 6.987 Å, β = 101.83 °
H ×2 at 0.2784 0.0635 0.4182
H ×2 at 0.5333 0.1534 0.3426
H ×2 at 0.5957 0.1059 0.5745
H ×2 at 0.4238 0.6037 0.9298
H ×2 at 0.4638 0.6511 0.1569
H ×2 at 0.7437 0.5669 0.0913
H ×2 at 0.7423 0.1496 0.0968
H ×2 at 0.7653 0.2636 0.1930
H ×2 at 0.2497 0.6483 0.4054
H ×2 at 0.2319 0.7624 0.3108
Br ×2 at 0.9581 0.9254 0.3389
Br ×2 at 0.0476 0.4218 0.1724
O ×2 at 0.4223 0.1270 0.4591
O ×2 at 0.5901 0.6274 0.0466
O ×2 at 0.6488 0.1951 0.1851
O ×2 at 0.2717 0.6870 0.2879
Volume 87.5 Å³ per formula unit, formation energy -7.65 eV per formula unit

---

H9BrO4
Space group P2_1 (No. 4), 56 atoms in the conventional cell
Cell: a = 6.985 Å, b = 11.380 Å, c = 7.332 Å, β = 111.13 °
H ×2 at 0.3343 0.3301 0.0207
H ×2 at 0.2150 0.2462 0.8487
H ×2 at 0.9262 0.7590 0.9605
H ×2 at 0.9590 0.1758 0.1484
H ×2 at 0.8122 0.2555 0.9629
H ×2 at 0.5579 0.1764 0.7986
H ×2 at 0.6445 0.2548 0.6726
H ×2 at 0.6174 0.1821 0.3781
H ×2 at 0.6440 0.3186 0.3722
H ×2 at 0.0436 0.7380 0.4600
H ×2 at 0.1259 0.1522 0.5349
H ×2 at 0.1703 0.4411 0.3440
H ×2 at 0.2029 0.3297 0.5041
H ×2 at 0.3609 0.4444 0.5585
H ×2 at 0.5026 0.5233 0.8391
H ×2 at 0.6370 0.5302 0.7110
H ×2 at 0.0304 0.5072 0.0622
H ×2 at 0.8886 0.5110 0.1826
Br ×2 at 0.9682 0.5027 0.7217
Br ×2 at 0.5524 0.4880 0.1655
O ×2 at 0.2553 0.2576 0.9896
O ×2 at 0.9484 0.2535 0.0842
O ×2 at 0.6190 0.2530 0.7957
O ×2 at 0.6920 0.2492 0.4534
O ×2 at 0.1067 0.2287 0.5849
O ×2 at 0.2737 0.3908 0.4507
O ×2 at 0.4955 0.5375 0.7053
O ×2 at 0.0309 0.5215 0.1932
Volume 135.9 Å³ per formula unit, formation energy -14.49 eV per formula unit

---

H9BrO4
Space group P1 (No. 1), 56 atoms in the conventional cell
Cell: a = 7.082 Å, b = 7.462 Å, c = 12.054 Å, α = 96.90 °, β = 90.51 °, γ = 111.40 °
H ×1 at 0.3359 0.9948 0.8188
H ×1 at 0.3633 0.0091 0.6903
H ×1 at 0.6398 0.0343 0.1248
H ×1 at 0.7378 0.9934 0.2292
H ×1 at 0.9671 0.1768 0.8014
H ×1 at 0.7716 0.9294 0.7303
H ×1 at 0.0654 0.0516 0.7326
H ×1 at 0.8959 0.8052 0.3267
H ×1 at 0.0456 0.9415 0.2559
H ×1 at 0.5858 0.8318 0.8122
H ×1 at 0.6653 0.6894 0.7344
H ×1 at 0.4381 0.0865 0.2511
H ×1 at 0.3574 0.1039 0.3673
H ×1 at 0.6309 0.3793 0.6808
H ×1 at 0.8287 0.5091 0.7527
H ×1 at 0.1646 0.4376 0.2722
H ×1 at 0.3225 0.3153 0.2830
H ×1 at 0.3783 0.5320 0.3528
H ×1 at 0.1315 0.5732 0.8402
H ×1 at 0.1350 0.7219 0.7600
H ×1 at 0.8568 0.3057 0.2423
H ×1 at 0.9293 0.4845 0.3386
H ×1 at 0.3424 0.5301 0.5692
H ×1 at 0.1925 0.4930 0.6759
H ×1 at 0.8423 0.6744 0.1430
H ×1 at 0.9167 0.5205 0.0758
H ×1 at 0.6159 0.6728 0.4869
H ×1 at 0.4754 0.7923 0.4898
H ×1 at 0.5784 0.4235 0.8639
H ×1 at 0.6414 0.4762 0.0005
H ×1 at 0.3945 0.3880 0.9534
H ×1 at 0.8819 0.1609 0.4956
H ×1 at 0.0144 0.0373 0.4977
H ×1 at 0.1579 0.3169 0.5665
H ×1 at 0.9776 0.9703 0.9359
H ×1 at 0.9244 0.7659 0.9659
Br ×1 at 0.9390 0.7001 0.5008
Br ×1 at 0.0831 0.3266 0.9808
Br ×1 at 0.5425 0.1217 0.5311
Br ×1 at 0.4638 0.8720 0.9628
O ×1 at 0.2635 0.9757 0.7466
O ×1 at 0.6752 0.0796 0.2045
O ×1 at 0.9508 0.0960 0.7293
O ×1 at 0.9031 0.8583 0.2563
O ×1 at 0.6343 0.8096 0.7349
O ×1 at 0.3253 0.1093 0.2891
O ×1 at 0.6810 0.4772 0.7464
O ×1 at 0.3168 0.4487 0.2812
O ×1 at 0.0916 0.5821 0.7642
O ×1 at 0.9630 0.4339 0.2664
O ×1 at 0.2632 0.4328 0.6176
O ×1 at 0.8261 0.5910 0.0716
O ×1 at 0.4732 0.6594 0.4761
O ×1 at 0.5335 0.3888 0.9395
O ×1 at 0.0196 0.1652 0.4842
O ×1 at 0.9458 0.8375 0.9025
Volume 147.0 Å³ per formula unit, formation energy -14.26 eV per formula unit

---

UH10P3BrO8
Space group Pbcm (No. 57), 92 atoms in the conventional cell
Cell: a = 7.371 Å, b = 10.272 Å, c = 14.896 Å
U ×4 at 0.1922 0.9246 0.7500
P ×8 at 0.8749 0.1255 0.6128
P ×4 at 0.6534 0.7753 0.7500
H ×8 at 0.3661 0.0496 0.5767
H ×8 at 0.4277 0.9018 0.5735
H ×8 at 0.7319 0.8346 0.6754
H ×8 at 0.6911 0.0920 0.6137
H ×8 at 0.9221 0.1330 0.5220
Br ×4 at 0.5996 0.7500 0.5000
O ×8 at 0.8970 0.2586 0.6542
O ×8 at 0.9799 0.0153 0.6549
O ×4 at 0.4512 0.8015 0.7500
O ×4 at 0.7029 0.6326 0.7500
O ×8 at 0.3601 0.9665 0.6077
Volume 282.0 Å³ per formula unit, formation energy -33.28 eV per formula unit

---

SrPb2H10Br6O5
Space group C2/c (No. 15), 96 atoms in the conventional cell
Cell: a = 15.166 Å, b = 12.233 Å, c = 9.206 Å, β = 114.42 °
Sr ×4 at 0.5000 0.4877 0.7500
H ×8 at 0.7894 0.8786 0.5981
H ×8 at 0.8200 0.8867 0.7791
H ×8 at 0.4482 0.6652 0.9520
H ×8 at 0.8595 0.0913 0.8871
H ×8 at 0.4449 0.2351 0.7260
Pb ×8 at 0.6402 0.0895 0.4723
Br ×8 at 0.6936 0.1322 0.8147
Br ×8 at 0.4337 0.1285 0.3954
Br ×8 at 0.6457 0.3326 0.4616
O ×8 at 0.8251 0.9240 0.6898
O ×8 at 0.4297 0.5886 0.9413
O ×4 at 0.5000 0.2829 0.7500
Volume 388.8 Å³ per formula unit, formation energy -30.06 eV per formula unit

---

PrH18Br3O18
Space group P6_3mc (No. 186), 80 atoms in the conventional cell
Cell: a = 11.816 Å, c = 6.655 Å
Pr ×2 at 0.3333 0.6667 0.2462
H ×12 at 0.1219 0.4947 0.9303
H ×12 at 0.8754 0.5036 0.0730
H ×12 at 0.6321 0.7492 0.2596
Br ×6 at 0.2597 0.1298 0.2568
O ×6 at 0.5800 0.7900 0.2304
O ×12 at 0.3596 0.2914 0.2526
O ×6 at 0.1521 0.5760 0.0034
O ×6 at 0.8459 0.4230 0.9978
O ×6 at 0.1906 0.0953 0.0365
Volume 402.3 Å³ per formula unit, formation energy -38.97 eV per formula unit
Same arrangement of atoms: SmH18Br3O18, YH18Br3O18, TbH18Br3O18

## Crystal structure (±0.05 eV/atom)

### Rb2HBrO
Space group P2_1/m (No. 11), 10 atoms in the conventional cell
Cell: a = 6.855 Å, b = 4.427 Å, c = 8.796 Å, β = 108.05 °
Rb ×2 at 0.2175 0.7500 0.4633; neighbours 3 O at 2.67–2.91 Å, 3 Br at 3.45–3.60 Å
Rb ×2 at 0.7934 0.2500 0.1160; neighbours 2 O at 2.88 Å, 4 Br at 3.43–3.52 Å
H ×2 at 0.3372 0.2500 0.7100; neighbours 1 O at 0.96 Å
Br ×2 at 0.3229 0.2500 0.1979; neighbours 7 Rb at 3.43–3.60 Å
O ×2 at 0.1895 0.2500 0.6707; neighbours 1 H at 0.96 Å, 5 Rb at 2.67–2.91 Å
Volume 126.9 Å³ per formula unit, formation energy -1.692 eV/atom